# Crystal structures (calculated, ±0.03 eV/atom)

### V4O7F5
Space group P1 (No. 1), 16 atoms in the conventional cell
Cell: a = 5.045 Å, b = 5.237 Å, c = 7.477 Å, α = 88.21 °, β = 89.34 °, γ = 89.19 °
V ×1 at 0.4557 0.5149 0.4653; neighbours 3 O at 1.60–2.31 Å, 3 F at 1.90–2.01 Å
V ×1 at 0.5396 0.4753 0.9662; neighbours 4 O at 1.61–2.29 Å, 2 F at 1.92 Å
V ×1 at 0.9793 0.9985 0.5379; neighbours 3 O at 1.60–2.27 Å, 3 F at 1.93–1.96 Å
V ×1 at 0.0434 0.9821 0.0337; neighbours 4 O at 1.61–2.27 Å, 2 F at 1.92 Å
O ×1 at 0.9030 0.0020 0.7461; neighbours 2 V at 1.60–2.27 Å
O ×1 at 0.7176 0.2304 0.0410; neighbours 2 V at 1.64–2.08 Å
O ×1 at 0.6077 0.4964 0.7558; neighbours 2 V at 1.61–2.31 Å
O ×1 at 0.3911 0.5050 0.2561; neighbours 2 V at 1.60–2.29 Å
O ×1 at 0.2709 0.7837 0.9596; neighbours 2 V at 1.64–2.09 Å
O ×1 at 0.2184 0.7033 0.5460; neighbours 2 V at 1.66–1.95 Å
O ×1 at 0.1001 0.9973 0.2450; neighbours 2 V at 1.61–2.27 Å
F ×1 at 0.7859 0.2971 0.4526; neighbours 2 V at 1.93–2.01 Å
F ×1 at 0.7674 0.7327 0.0527; neighbours 2 V at 1.92 Å
F ×1 at 0.7068 0.7862 0.4448; neighbours 2 V at 1.92 Å
F ×1 at 0.3012 0.2022 0.5461; neighbours 2 V at 1.90–1.96 Å
F ×1 at 0.2118 0.2929 0.9512; neighbours 2 V at 1.93 Å
Volume 197.4 Å³ per formula unit, formation energy -2.560 eV/atom

### V6O7F5
Space group P1 (No. 1), 18 atoms in the conventional cell
Cell: a = 5.653 Å, b = 5.876 Å, c = 5.980 Å, α = 101.81 °, β = 99.06 °, γ = 100.06 °
V ×1 at 0.6933 0.8596 0.3866; neighbours 5 O at 1.96–2.20 Å, 2 F at 2.02–2.03 Å
V ×1 at 0.1524 0.6260 0.3446; neighbours 5 O at 1.74–2.07 Å, 1 F at 1.98 Å
V ×1 at 0.3997 0.6734 0.8513; neighbours 4 O at 1.94–2.11 Å, 3 F at 1.95–2.50 Å
V ×1 at 0.5976 0.3231 0.1459; neighbours 3 F at 1.97–2.47 Å, 4 O at 2.00–2.08 Å
V ×1 at 0.8493 0.3960 0.6649; neighbours 4 O at 1.91–2.07 Å, 2 F at 1.95–1.98 Å
V ×1 at 0.3141 0.1334 0.6005; neighbours 5 O at 1.97–2.10 Å, 2 F at 2.03–2.33 Å
O ×1 at 0.0725 0.8961 0.3315; neighbours 3 V at 1.74–2.20 Å
O ×1 at 0.4383 0.8205 0.5864; neighbours 4 V at 1.98–2.07 Å
O ×1 at 0.4132 0.5854 0.1767; neighbours 4 V at 1.93–2.11 Å
O ×1 at 0.8113 0.5749 0.4340; neighbours 4 V at 1.91–2.07 Å
O ×1 at 0.1812 0.4152 0.5588; neighbours 4 V at 1.96–2.11 Å
O ×1 at 0.5779 0.4180 0.8273; neighbours 4 V at 1.94–2.10 Å
O ×1 at 0.5689 0.1689 0.4116; neighbours 4 V at 1.97–2.07 Å
F ×1 at 0.6746 0.9162 0.0632; neighbours 3 V at 1.98–2.47 Å
F ×1 at 0.0630 0.6750 0.8859; neighbours 2 V at 1.95 Å
F ×1 at 0.9422 0.3514 0.1036; neighbours 2 V at 1.98 Å
F ×1 at 0.3242 0.0867 0.9280; neighbours 3 V at 1.97–2.50 Å
F ×1 at 0.9192 0.0805 0.6775; neighbours 3 V at 1.98–2.33 Å
Volume 187.6 Å³ per formula unit, formation energy -2.693 eV/atom

### V3O4F2
Space group P1 (No. 1), 18 atoms in the conventional cell
Cell: a = 4.558 Å, b = 4.564 Å, c = 9.066 Å, α = 90.22 °, β = 90.41 °, γ = 90.03 °
V ×1 at 0.9504 0.0199 0.1559; neighbours 4 O at 1.72–1.96 Å, 2 F at 2.09–2.14 Å, 1 V at 2.87 Å
V ×1 at 0.0215 0.9731 0.8424; neighbours 4 O at 1.88–2.01 Å, 2 F at 2.07 Å, 1 V at 2.87 Å
V ×1 at 0.9877 0.9920 0.4966; neighbours 4 O at 1.90–2.00 Å, 2 F at 2.06 Å
V ×1 at 0.4857 0.4965 0.9965; neighbours 4 O at 1.91–2.03 Å, 2 F at 2.04 Å
V ×1 at 0.5251 0.5133 0.3428; neighbours 4 O at 1.88–2.03 Å, 2 F at 2.05 Å, 1 V at 2.85 Å
V ×1 at 0.5209 0.5423 0.6568; neighbours 4 O at 1.74–1.94 Å, 2 F at 2.10–2.12 Å, 1 V at 2.85 Å
O ×1 at 0.7985 0.7920 0.0059; neighbours 3 V at 1.84–1.99 Å
O ×1 at 0.8003 0.8006 0.6704; neighbours 3 V at 1.74–2.01 Å
O ×1 at 0.8103 0.8096 0.3296; neighbours 3 V at 1.88–1.96 Å
O ×1 at 0.3047 0.6744 0.8283; neighbours 3 V at 1.88–1.94 Å
O ×1 at 0.3060 0.7055 0.5057; neighbours 3 V at 1.84–1.99 Å
O ×1 at 0.6962 0.2983 0.1673; neighbours 3 V at 1.72–2.03 Å
O ×1 at 0.6973 0.3066 0.5026; neighbours 3 V at 1.90–1.95 Å
O ×1 at 0.1955 0.1806 0.0038; neighbours 3 V at 1.91–1.96 Å
F ×1 at 0.2933 0.7019 0.1724; neighbours 3 V at 2.05–2.14 Å
F ×1 at 0.6995 0.2904 0.8280; neighbours 3 V at 2.04–2.10 Å
F ×1 at 0.1980 0.2056 0.3274; neighbours 3 V at 2.05–2.09 Å
F ×1 at 0.2091 0.1974 0.6677; neighbours 3 V at 2.07–2.12 Å
Volume 94.3 Å³ per formula unit, formation energy -2.721 eV/atom